## Crystal structures (computed, machine-learned potential, ±1.2 kcal/mol per atom)

### Zr6BCl18O24
Space group Im-3m (No. 229), 98 atoms in the conventional cell
Cell: a = 13.953 Å
Zr ×12 at 0.0000 0.1798 0.0000
B ×2 at 0.0000 0.0000 0.0000
Cl ×24 at 0.0000 0.1800 0.8200
Cl ×12 at 0.0000 0.3490 0.0000
O ×48 at 0.1525 0.4567 0.8475
Volume 1358.2 Å³ per formula unit, formation energy -1079 kcal/mol

---

### NaCr2P2O9
Space group Pnma (No. 62), 56 atoms in the conventional cell
Cell: a = 13.710 Å, b = 6.275 Å, c = 7.506 Å
Na ×4 at 0.2793 0.2500 0.8467
Cr ×4 at 0.3819 0.2500 0.3443
Cr ×4 at 0.5000 0.0000 0.0000
P ×4 at 0.4400 0.7500 0.3483
P ×4 at 0.1945 0.2500 0.3984
O ×8 at 0.8691 0.5504 0.5890
O ×4 at 0.9919 0.7500 0.3381
O ×4 at 0.4518 0.2500 0.1464
O ×4 at 0.2559 0.2500 0.2248
O ×8 at 0.8738 0.9428 0.1463
O ×4 at 0.4818 0.2500 0.5114
O ×4 at 0.2221 0.7500 0.0354
Volume 161.4 Å³ per formula unit, formation energy -779 kcal/mol

---

### RuH14N4S2O6
Space group P2_1/c (No. 14), 54 atoms in the conventional cell
Cell: a = 6.181 Å, b = 6.904 Å, c = 11.586 Å, β = 115.34 °
H ×4 at 0.6803 0.1361 0.7753
H ×4 at 0.6801 0.9022 0.7607
H ×4 at 0.7787 0.5345 0.9106
H ×4 at 0.3427 0.7183 0.4795
H ×4 at 0.1757 0.6192 0.3402
H ×4 at 0.5343 0.0076 0.8340
H ×4 at 0.9114 0.3163 0.1153
Ru ×2 at 0.0000 0.0000 0.0000
S ×4 at 0.8563 0.7393 0.0633
N ×4 at 0.6884 0.0104 0.8225
N ×4 at 0.1710 0.6866 0.4172
O ×4 at 0.3026 0.2826 0.3751
O ×4 at 0.0450 0.5972 0.1405
O ×4 at 0.6808 0.6129 0.9419
Volume 223.4 Å³ per formula unit, formation energy -464 kcal/mol

---

### EuAg4Sb2
Space group R-3m (No. 166), 21 atoms in the conventional cell
Cell: a = 4.687 Å, c = 24.484 Å
Eu ×3 at 0.0000 0.0000 0.0000
Ag ×6 at 0.3333 0.6667 0.8089
Ag ×6 at 0.6667 0.3333 0.7678
Sb ×6 at 0.3333 0.6667 0.9235
Volume 155.3 Å³ per formula unit, formation energy -63 kcal/mol

---

### TlSbS2
Space group P-1 (No. 2), 8 atoms in the conventional cell
Cell: a = 6.080 Å, b = 6.082 Å, c = 6.435 Å, α = 100.65 °, β = 113.30 °, γ = 97.20 °
Tl ×2 at 0.8347 0.6283 0.7286
Sb ×2 at 0.3560 0.0970 0.7308
S ×2 at 0.9764 0.1549 0.7484
S ×2 at 0.3740 0.7231 0.8254
Volume 104.8 Å³ per formula unit, formation energy -31 kcal/mol

---

### Ce3Cu4Ge4
Space group Immm (No. 71), 22 atoms in the conventional cell
Cell: a = 4.318 Å, b = 6.670 Å, c = 14.158 Å
Ce ×2 at 0.5000 0.0000 0.5000
Ce ×4 at 0.0000 0.0000 0.8671
Cu ×8 at 0.0000 0.1860 0.6659
Ge ×4 at 0.0000 0.5000 0.7840
Ge ×4 at 0.0000 0.3110 0.5000
Volume 203.9 Å³ per formula unit, formation energy -177 kcal/mol

---

### Zn3As2O8
Space group P2_1/c (No. 14), 26 atoms in the conventional cell
Cell: a = 5.265 Å, b = 8.460 Å, c = 8.828 Å, β = 119.89 °
Zn ×4 at 0.0193 0.1391 0.6114
Zn ×2 at 0.0000 0.0000 0.0000
As ×4 at 0.6464 0.3076 0.6914
O ×4 at 0.7910 0.0676 0.3620
O ×4 at 0.2850 0.1976 0.1163
O ×4 at 0.7169 0.1371 0.0341
O ×4 at 0.8210 0.1306 0.7525
Volume 170.5 Å³ per formula unit, formation energy -510 kcal/mol

---

### Lu2OsCu
Space group Fm-3m (No. 225), 16 atoms in the conventional cell
Cell: a = 6.670 Å
Lu ×8 at 0.2500 0.7500 0.7500
Cu ×4 at 0.5000 0.0000 0.0000
Os ×4 at 0.5000 0.5000 0.0000
Volume 74.2 Å³ per formula unit, formation energy -28 kcal/mol

* * *

## Crystal structures (±5 kJ/mol per atom)

### Ag2MgCu4P2S8
Space group Pm (No. 6), 17 atoms in the conventional cell
Cell: a = 6.090 Å, b = 7.350 Å, c = 7.295 Å, β = 92.12 °
Mg ×1 at 0.1382 0.5000 0.9467; neighbours 6 S at 2.36–2.74 Å
Cu ×2 at 0.0636 0.7627 0.2828; neighbours 3 S at 2.26–2.32 Å
Cu ×2 at 0.5001 0.7562 0.8249; neighbours 4 S at 2.26–2.45 Å
Ag ×1 at 0.9921 0.5000 0.5495; neighbours 4 S at 2.47–2.87 Å
Ag ×1 at 0.4612 0.0000 0.3704; neighbours 4 S at 2.53–2.61 Å
P ×1 at 0.5289 0.5000 0.2938; neighbours 3 S at 2.15–2.17 Å
P ×1 at 0.9925 0.0000 0.6879; neighbours 4 S at 2.05–2.10 Å
S ×2 at 0.3941 0.7283 0.1438; neighbours 1 P at 2.15 Å, 2 Cu at 2.30–2.45 Å, 1 Ag at 2.61 Å, 1 Mg at 2.67 Å
S ×2 at 0.8714 0.7715 0.8096; neighbours 1 P at 2.05 Å, 1 Cu at 2.27 Å, 1 Mg at 2.74 Å, 1 Ag at 2.87 Å
S ×1 at 0.8674 0.5000 0.2115; neighbours 1 P at 2.17 Å, 2 Cu at 2.32 Å, 1 Ag at 2.55 Å, 1 Mg at 2.59 Å
S ×1 at 0.3300 0.0000 0.6951; neighbours 1 P at 2.05 Å, 2 Cu at 2.26 Å, 1 Ag at 2.53 Å
S ×1 at 0.3656 0.5000 0.6919; neighbours 2 Cu at 2.26 Å, 1 Mg at 2.36 Å, 1 Ag at 2.47 Å
S ×1 at 0.8896 0.0000 0.4099; neighbours 1 P at 2.10 Å, 2 Cu at 2.26 Å, 1 Ag at 2.61 Å
Volume 326.3 Å³ per formula unit, formation energy -624 kJ/mol

### C2TeN4S2Cl2
Space group P1 (No. 1), 22 atoms in the conventional cell
Cell: a = 8.352 Å, b = 8.365 Å, c = 9.468 Å, α = 102.70 °, β = 107.73 °, γ = 113.77 °
Te ×1 at 0.1465 0.8849 0.1223; neighbours 1 N at 1.92 Å, 2 Cl at 2.33 Å
Te ×1 at 0.7372 0.9771 0.6233; neighbours 1 N at 1.92 Å, 2 Cl at 2.33 Å
C ×1 at 0.2391 0.7328 0.3515; neighbours 2 N at 1.18–1.29 Å
C ×1 at 0.7713 0.7992 0.2169; neighbours 2 N at 1.17–1.32 Å
C ×1 at 0.9175 0.4460 0.7161; neighbours 2 N at 1.17–1.32 Å
C ×1 at 0.1186 0.1136 0.8522; neighbours 2 N at 1.18–1.29 Å
S ×1 at 0.6514 0.3772 0.1074; neighbours 1 S at 1.87 Å
S ×1 at 0.7036 0.5321 0.3105; neighbours 1 N at 1.60 Å, 1 S at 1.87 Å
S ×1 at 0.2780 0.6050 0.8084; neighbours 1 N at 1.60 Å, 1 S at 1.87 Å
S ×1 at 0.2291 0.4533 0.6054; neighbours 1 S at 1.87 Å
N ×1 at 0.3609 0.7339 0.4558; neighbours 1 C at 1.18 Å
N ×1 at 0.7527 0.7452 0.3349; neighbours 1 C at 1.32 Å, 1 S at 1.60 Å
N ×1 at 0.0895 0.5818 0.8334; neighbours 1 C at 1.32 Å, 1 S at 1.60 Å
N ×1 at 0.2223 0.0958 0.9559; neighbours 1 C at 1.18 Å
N ×1 at 0.0969 0.7215 0.2371; neighbours 1 C at 1.29 Å, 1 Te at 1.92 Å
N ×1 at 0.7937 0.8505 0.1156; neighbours 1 C at 1.17 Å
N ×1 at 0.7648 0.3228 0.6154; neighbours 1 C at 1.17 Å
N ×1 at 0.0150 0.1417 0.7384; neighbours 1 C at 1.29 Å, 1 Te at 1.92 Å
Cl ×1 at 0.4582 0.9403 0.1695; neighbours 1 Te at 2.33 Å
Cl ×1 at 0.2758 0.1780 0.3289; neighbours 1 Te at 2.34 Å
Cl ×1 at 0.6478 0.0535 0.8289; neighbours 1 Te at 2.34 Å
Cl ×1 at 0.7300 0.7140 0.6722; neighbours 1 Te at 2.33 Å
Volume 265.1 Å³ per formula unit, formation energy 413 kJ/mol

### HgFeO2F5
Space group P2_1 (No. 4), 18 atoms in the conventional cell
Cell: a = 3.821 Å, b = 8.920 Å, c = 6.599 Å, β = 94.44 °
Fe ×2 at 0.4903 0.4852 0.7545; neighbours 6 F at 1.85–1.99 Å
Hg ×2 at 0.9771 0.5634 0.2591; neighbours 5 F at 2.19–2.67 Å, 2 O at 2.52–2.61 Å
O ×2 at 0.0039 0.2541 0.0207; neighbours 1 Hg at 2.52 Å
O ×2 at 0.0199 0.7679 0.5439; neighbours 1 Hg at 2.61 Å
F ×2 at 0.4883 0.2703 0.7472; neighbours 1 Fe at 1.92 Å, 1 Hg at 2.56 Å
F ×2 at 0.5003 0.6922 0.7567; neighbours 1 Fe at 1.85 Å
F ×2 at 0.5266 0.4915 0.0521; neighbours 1 Fe at 1.96 Å, 2 Hg at 2.21–2.67 Å
F ×2 at 0.4459 0.4986 0.4524; neighbours 1 Fe at 1.99 Å, 2 Hg at 2.19–2.55 Å
F ×2 at 0.9894 0.4757 0.7471; neighbours 2 Fe at 1.91 Å
Volume 112.1 Å³ per formula unit, formation energy -889 kJ/mol

### Lu2C3
Space group I-43d (No. 220), 40 atoms in the conventional cell
Cell: a = 7.964 Å
Lu ×16 at 0.5500 0.0500 0.4500; neighbours 9 C at 2.42–2.73 Å, 11 Lu at 3.28–3.63 Å
C ×24 at 0.2500 0.7907 0.0000; neighbours 1 C at 1.34 Å, 6 Lu at 2.42–2.73 Å
Volume 63.2 Å³ per formula unit, formation energy -173 kJ/mol